## Relaxed crystal structure (computed, from a machine-learned potential, ±0.03 eV per atom)

### CrF5
Space group C2/c (No. 15), 24 atoms in the conventional cell
Cell: a = 8.116 Å, b = 5.163 Å, c = 8.592 Å, β = 108.06 °
Cr ×4 at 0.5000 0.2230 0.2500; neighbours 5 F at 1.66–1.74 Å
F ×8 at 0.1863 0.1127 0.8429; neighbours 1 Cr at 1.70 Å
F ×8 at 0.9495 0.2451 0.9320; neighbours 1 Cr at 1.74 Å
F ×4 at 0.5000 0.0981 0.7500; neighbours 1 Cr at 1.66 Å
Volume 85.6 Å³ per formula unit, formation energy -12.21 eV per formula unit